Crystal structures (computed, machine-learned potential, ±1.2 kcal/mol per atom)

### Dy2Ir3Al9
Space group Cmcm (No. 63), 56 atoms in the conventional cell
Cell: a = 12.933 Å, b = 7.543 Å, c = 9.390 Å
Dy ×8; neighbours 11 Al at 3.02–3.13 Å, 6 Ir at 3.39–3.44 Å, 3 Dy at 4.20–4.40 Å
Al ×4; neighbours 2 Ir at 2.54 Å, 6 Al at 2.74 Å, 2 Dy at 3.06 Å
Al ×16; neighbours 3 Ir at 2.53–2.60 Å, 5 Al at 2.74–2.89 Å, 3 Dy at 3.02–3.04 Å
Al ×8; neighbours 3 Ir at 2.56–2.60 Å, 5 Al at 2.69–2.85 Å, 2 Dy at 3.08 Å
Al ×8; neighbours 2 Ir at 2.54 Å, 6 Al at 2.71–2.85 Å, 2 Dy at 3.03–3.13 Å
Ir ×8; neighbours 8 Al at 2.53–2.60 Å, 4 Dy at 3.42–3.44 Å
Ir ×4; neighbours 8 Al at 2.54–2.60 Å, 4 Dy at 3.39 Å
Volume 229.0 Å³ per formula unit, formation energy −289 kcal/mol

### DyMn4Al8
Space group I4/mmm (No. 139), 26 atoms in the conventional cell
Cell: a = 8.804 Å, c = 5.185 Å
Dy ×2; neighbours 12 Al at 2.98–3.26 Å, 8 Mn at 3.37 Å
Mn ×8; neighbours 8 Al at 2.56–2.67 Å, 2 Mn at 2.59 Å, 2 Dy at 3.37 Å
Al ×8; neighbours 4 Mn at 2.67 Å, 5 Al at 2.78–2.84 Å, 1 Dy at 2.98 Å
Al ×8; neighbours 4 Mn at 2.56 Å, 6 Al at 2.78–2.81 Å, 2 Dy at 3.26 Å
Volume 201.0 Å³ per formula unit, formation energy −103 kcal/mol

### Dy3MnAlS7
Space group P6_3 (No. 173), 24 atoms in the conventional cell
Cell: a = 9.632 Å, c = 6.092 Å
Dy ×6; neighbours 8 S at 2.74–3.71 Å
Mn ×2; neighbours 6 S at 2.52–2.62 Å
Al ×2; neighbours 4 S at 2.22–2.24 Å
S ×6; neighbours 2 Mn at 2.52–2.62 Å, 4 Dy at 2.78–3.71 Å
S ×6; neighbours 1 Al at 2.24 Å, 3 Dy at 2.74–2.95 Å
S ×2; neighbours 1 Al at 2.22 Å, 3 Dy at 2.75 Å
Volume 244.7 Å³ per formula unit, formation energy −548 kcal/mol

### Dy6Mo4Al43
Space group P6_3/mcm (No. 193), 106 atoms in the conventional cell
Cell: a = 10.941 Å, c = 17.627 Å
Dy ×12; neighbours 15 Al at 3.04–3.41 Å, 1 Dy at 3.43 Å, 1 Mo at 3.49 Å
Al ×24; neighbours 7 Al at 2.69–3.01 Å, 1 Mo at 2.71 Å, 2 Dy at 3.04–3.30 Å
Al ×12; neighbours 2 Mo at 2.67 Å, 7 Al at 2.71–2.93 Å, 1 Dy at 3.41 Å
Al ×12; neighbours 9 Al at 2.71–2.98 Å, 1 Mo at 2.83 Å, 2 Dy at 3.23 Å
Al ×12; neighbours 1 Mo at 2.67 Å, 7 Al at 2.73–2.82 Å, 2 Dy at 3.06 Å
Al ×12; neighbours 6 Al at 2.71–2.83 Å, 4 Dy at 3.08–3.37 Å
Al ×8; neighbours 9 Al at 2.69–2.82 Å, 3 Dy at 3.22 Å
Al ×6; neighbours 2 Mo at 2.56 Å, 10 Al at 2.79–2.93 Å
Mo ×6; neighbours 10 Al at 2.56–2.71 Å, 2 Dy at 3.49 Å
Mo ×2; neighbours 12 Al at 2.67–2.83 Å
Volume 913.7 Å³ per formula unit, formation energy −420 kcal/mol

### DyNiAl2
Space group Cmcm (No. 63), 16 atoms in the conventional cell
Cell: a = 4.052 Å, b = 10.073 Å, c = 6.851 Å
Dy ×4; neighbours 5 Ni at 2.79–3.76 Å, 10 Al at 3.06–3.27 Å, 4 Dy at 3.65–4.05 Å
Al ×8; neighbours 3 Ni at 2.46–2.50 Å, 3 Al at 2.68–2.88 Å, 5 Dy at 3.06–3.27 Å
Ni ×4; neighbours 6 Al at 2.46–2.50 Å, 5 Dy at 2.79–3.76 Å
Volume 69.9 Å³ per formula unit, formation energy −61 kcal/mol

### Dy3Ni8Al
Space group P6_3/mmc (No. 194), 24 atoms in the conventional cell
Cell: a = 5.041 Å, c = 15.973 Å
Dy ×4; neighbours 9 Ni at 2.83–3.08 Å, 3 Al at 3.00 Å, 4 Dy at 3.25–3.27 Å
Dy ×2; neighbours 18 Ni at 2.91–3.21 Å, 2 Dy at 3.27 Å
Al ×2; neighbours 6 Ni at 2.49 Å, 6 Dy at 3.00 Å
Ni ×12; neighbours 6 Ni at 2.45–2.55 Å, 1 Al at 2.49 Å, 5 Dy at 2.83–3.21 Å
Ni ×2; neighbours 9 Ni at 2.45–2.91 Å, 3 Dy at 2.91 Å
Ni ×2; neighbours 9 Ni at 2.47–2.91 Å, 3 Dy at 2.91 Å
Volume 175.8 Å³ per formula unit, formation energy −123 kcal/mol

### DyNi4Al
Space group P-6m2 (No. 187), 6 atoms in the conventional cell
Cell: a = 5.027 Å, c = 3.858 Å
Dy ×1; neighbours 15 Ni at 2.90–3.17 Å, 3 Al at 2.90 Å, 2 Dy at 3.86 Å
Al ×1; neighbours 9 Ni at 2.42–2.90 Å, 3 Dy at 2.90 Å
Ni ×1; neighbours 6 Ni at 2.40 Å, 3 Dy at 2.90 Å, 3 Al at 2.90 Å
Ni ×3; neighbours 6 Ni at 2.40–2.54 Å, 2 Al at 2.42 Å, 4 Dy at 3.17 Å
Volume 84.4 Å³ per formula unit, formation energy −62 kcal/mol

### Dy3Ni6Al2
Space group Im-3m (No. 229), 44 atoms in the conventional cell
Cell: a = 8.867 Å
Dy ×12; neighbours 8 Ni at 2.78–3.00 Å, 4 Al at 3.16 Å, 5 Dy at 3.65–3.71 Å
Al ×8; neighbours 6 Ni at 2.46 Å, 6 Dy at 3.16 Å
Ni ×24; neighbours 2 Al at 2.46 Å, 6 Ni at 2.56–2.93 Å, 4 Dy at 2.78–3.00 Å
Volume 174.3 Å³ per formula unit, formation energy −142 kcal/mol

* * *

Crystal structure (±0.05 eV per atom)

DyNiAl
Space group P-62m (No. 189), 9 atoms in the conventional cell
Cell: a = 6.972 Å, c = 3.818 Å
Dy ×3 at 0.0000 0.5825 0.0000; neighbours 5 Ni at 2.83–2.91 Å, 6 Al at 3.08–3.17 Å, 6 Dy at 3.63–3.82 Å
Al ×3 at 0.7636 0.7636 0.5000; neighbours 4 Ni at 2.52–2.73 Å, 2 Al at 2.86 Å, 6 Dy at 3.08–3.17 Å
Ni ×2 at 0.3333 0.6667 0.5000; neighbours 3 Al at 2.73 Å, 6 Dy at 2.83 Å
Ni ×1 at 0.0000 0.0000 0.0000; neighbours 6 Al at 2.52 Å, 3 Dy at 2.91 Å
Volume 53.6 Å³ per formula unit, formation energy -1.85 eV per formula unit